Relaxed crystal structure (calculated, ±0.9 kcal/mol per atom)

Rb2ThF6
Space group P-62m (No. 189), 9 atoms in the conventional cell
Cell: a = 6.795 Å, c = 3.811 Å
Rb ×2 at 0.3333 0.6667 0.0000; neighbours 9 F at 2.73–2.96 Å
Th ×1 at 0.0000 0.0000 0.5000; neighbours 9 F at 2.28–2.42 Å
F ×3 at 0.0000 0.2200 0.0000; neighbours 2 Th at 2.42 Å, 2 Rb at 2.73 Å
F ×3 at 0.6649 0.0000 0.5000; neighbours 1 Th at 2.28 Å, 4 Rb at 2.96 Å
Volume 152.4 Å³ per formula unit, formation energy −801 kcal/mol